Relaxed crystal structures (computed, from a machine-learned potential, ±0.05 eV/atom)

### WSeS2Cl5
Space group C2/c (No. 15), 72 atoms in the conventional cell
Cell: a = 16.660 Å, b = 9.362 Å, c = 12.755 Å, β = 116.79 °
W ×8 at 0.5774 0.8172 0.2340
Se ×8 at 0.6558 0.5663 0.2340
S ×8 at 0.5682 0.0930 0.9077
S ×8 at 0.5609 0.3066 0.8901
Cl ×8 at 0.5497 0.4126 0.1350
Cl ×8 at 0.6972 0.5451 0.9002
Cl ×8 at 0.2395 0.6986 0.8551
Cl ×8 at 0.8916 0.2800 0.4331
Cl ×8 at 0.8878 0.5622 0.2786
Volume 222.0 Å³ per formula unit, formation energy -0.646 eV/atom

### NdYIr2
Space group Fm-3m (No. 225), 16 atoms in the conventional cell
Cell: a = 6.889 Å
Nd ×4 at 0.0000 0.0000 0.0000
Y ×4 at 0.0000 0.0000 0.5000
Ir ×8 at 0.7500 0.7500 0.7500
Volume 81.7 Å³ per formula unit, formation energy -0.652 eV/atom
Same arrangement of atoms: DyZrRu2, HfCu2Al, LaOs2Rh, ThAg2Cd

### Sm9Ni24Sn49
Space group C2/m (No. 12), 164 atoms in the conventional cell
Cell: a = 16.732 Å, b = 11.837 Å, c = 16.729 Å, β = 90.03 °
Sm ×8 at 0.0000 0.7514 0.2495
Sm ×4 at 0.7500 0.7500 0.0000
Sm ×4 at 0.7500 0.2500 0.5000
Sm ×2 at 0.5000 0.5000 0.0000
Ni ×8 at 0.0806 0.8210 0.4201
Ni ×8 at 0.0807 0.3192 0.9185
Ni ×8 at 0.1593 0.8380 0.1595
Ni ×8 at 0.1607 0.3396 0.6602
Ni ×4 at 0.2596 0.5000 0.0778
Ni ×4 at 0.7591 0.5000 0.5811
Ni ×4 at 0.0807 0.5000 0.2594
Ni ×4 at 0.5782 0.5000 0.7596
Sn ×8 at 0.1232 0.6274 0.3766
Sn ×8 at 0.6308 0.6304 0.8696
Sn ×8 at 0.0654 0.7395 0.0649
Sn ×8 at 0.0634 0.2519 0.5639
Sn ×4 at 0.8129 0.5000 0.4407
Sn ×4 at 0.3041 0.5000 0.9343
Sn ×4 at 0.9410 0.5000 0.3147
Sn ×4 at 0.4341 0.5000 0.8034
Sn ×8 at 0.8151 0.6275 0.1861
Sn ×8 at 0.3151 0.6274 0.6839
Sn ×8 at 0.3143 0.3696 0.3145
Sn ×8 at 0.8133 0.3701 0.8130
Sn ×4 at 0.3704 0.5000 0.4989
Sn ×4 at 0.8720 0.5000 0.9985
Sn ×4 at 0.4977 0.5000 0.3730
Sn ×4 at 0.9999 0.5000 0.8690
Sn ×2 at 0.0000 0.5000 0.5000
Volume 1656.6 Å³ per formula unit, formation energy -0.429 eV/atom

### Lu3Sc3Ga2O12
Space group Ia-3d (No. 230), 160 atoms in the conventional cell
Cell: a = 12.450 Å
Lu ×24 at 0.3750 0.0000 0.7500
Sc ×24 at 0.2500 0.8750 0.0000
Ga ×16 at 0.2500 0.7500 0.7500
O ×96 at 0.4410 0.6480 0.9771
Volume 241.2 Å³ per formula unit, formation energy -3.362 eV/atom
Same arrangement of atoms: Lu3Sc3Al2O12, Mg2Lu3Si3O12, Mg3Mo2Ge3O12, Ca3Cr2Ti3O12

---

Relaxed crystal structures (±0.05 eV per atom)

### RuIrAl2
Space group Fm-3m (No. 225), 16 atoms in the conventional cell
Cell: a = 5.952 Å
Al ×8 at 0.7500 0.7500 0.2500; neighbours 4 Ir at 2.58 Å, 4 Ru at 2.58 Å, 6 Al at 2.98 Å
Ir ×4 at 0.0000 0.0000 0.0000; neighbours 8 Al at 2.58 Å, 6 Ru at 2.98 Å
Ru ×4 at 0.0000 0.5000 0.0000; neighbours 8 Al at 2.58 Å, 6 Ir at 2.98 Å
Volume 52.7 Å³ per formula unit, formation energy -3.47 eV per formula unit

---

### MgVSb4O12
Space group P1 (No. 1), 18 atoms in the conventional cell
Cell: a = 5.162 Å, b = 5.378 Å, c = 7.519 Å, α = 93.96 °, β = 90.09 °, γ = 90.24 °
Mg ×1 at 0.5027 0.8912 0.8057; neighbours 6 O at 1.99–2.25 Å
V ×1 at 0.9973 0.5724 0.7152; neighbours 6 O at 2.07–2.12 Å
Sb ×1 at 0.0027 0.9850 0.0310; neighbours 6 O at 1.90–2.10 Å
Sb ×1 at 0.4985 0.4549 0.4968; neighbours 6 O at 1.90–2.08 Å
Sb ×1 at 0.9946 0.9797 0.4984; neighbours 6 O at 1.89–2.09 Å
Sb ×1 at 0.5058 0.4651 0.0267; neighbours 6 O at 1.91–2.07 Å
O ×1 at 0.2947 0.7649 0.5869; neighbours 1 Mg at 2.04 Å, 2 Sb at 2.05–2.07 Å, 1 V at 2.12 Å
O ×1 at 0.1361 0.9682 0.2658; neighbours 2 Sb at 1.89 Å
O ×1 at 0.3127 0.1617 0.9446; neighbours 2 Sb at 1.97–1.99 Å, 1 Mg at 1.99 Å
O ×1 at 0.1892 0.2766 0.5846; neighbours 2 Sb at 1.95–2.00 Å, 1 V at 2.07 Å
O ×1 at 0.8254 0.2973 0.0700; neighbours 2 Sb at 1.92 Å
O ×1 at 0.3671 0.4749 0.2621; neighbours 2 Sb at 1.90 Å
O ×1 at 0.6115 0.4869 0.7629; neighbours 2 Sb at 2.07 Å, 1 V at 2.08 Å, 1 Mg at 2.25 Å
O ×1 at 0.2099 0.6787 0.9440; neighbours 2 Sb at 2.04 Å, 1 V at 2.08 Å, 1 Mg at 2.20 Å
O ×1 at 0.8232 0.6436 0.4733; neighbours 2 Sb at 1.97–2.01 Å, 1 V at 2.09 Å
O ×1 at 0.6803 0.7953 0.0500; neighbours 2 Sb at 1.96–1.98 Å, 1 Mg at 2.15 Å
O ×1 at 0.8840 0.9498 0.7632; neighbours 1 Mg at 2.02 Å, 2 Sb at 2.09 Å, 1 V at 2.12 Å
O ×1 at 0.6702 0.1388 0.4598; neighbours 2 Sb at 1.91 Å
Volume 208.2 Å³ per formula unit, formation energy -31.99 eV per formula unit